Crystal structures (calculated, ±0.03 eV per atom)

### Rb2LiNb2Te2O12
Space group P1 (No. 1), 19 atoms in the conventional cell
Cell: a = 7.313 Å, b = 7.322 Å, c = 7.367 Å, α = 60.27 °, β = 60.97 °, γ = 60.35 °
Rb ×1 at 0.3155 0.8831 0.4117
Rb ×1 at 0.5828 0.0815 0.7702
Li ×1 at 0.6602 0.2729 0.2851
Nb ×1 at 0.0436 0.4917 0.4738
Nb ×1 at 0.5128 0.5223 0.9466
Te ×1 at 0.0036 0.5004 0.9940
Te ×1 at 0.0027 0.0029 0.9913
O ×1 at 0.9406 0.8115 0.9210
O ×1 at 0.3436 0.4259 0.3111
O ×1 at 0.3279 0.8240 0.9234
O ×1 at 0.9535 0.4315 0.2969
O ×1 at 0.9572 0.8139 0.3068
O ×1 at 0.3130 0.4374 0.9261
O ×1 at 0.0693 0.1857 0.0706
O ×1 at 0.6959 0.5654 0.6664
O ×1 at 0.6868 0.1858 0.0621
O ×1 at 0.0687 0.5588 0.6902
O ×1 at 0.0660 0.1820 0.6750
O ×1 at 0.6974 0.5557 0.0633
Volume 282.3 Å³ per formula unit, formation energy -37.96 eV per formula unit

### Rb2LiNb2Te2O12
Space group P1 (No. 1), 19 atoms in the conventional cell
Cell: a = 7.373 Å, b = 7.424 Å, c = 7.431 Å, α = 60.48 °, β = 62.66 °, γ = 60.52 °
Rb ×1 at 0.4320 0.8758 0.3000
Rb ×1 at 0.7115 0.1089 0.5733
Li ×1 at 0.1297 0.6271 0.1342
Nb ×1 at 0.0199 0.4850 0.5113
Nb ×1 at 0.5158 0.5153 0.9574
Te ×1 at 0.9844 0.4974 0.0100
Te ×1 at 0.9775 0.0185 0.0089
O ×1 at 0.9199 0.8051 0.9496
O ×1 at 0.2962 0.4391 0.3316
O ×1 at 0.3051 0.8065 0.9565
O ×1 at 0.9348 0.4440 0.3064
O ×1 at 0.9373 0.8109 0.3173
O ×1 at 0.2859 0.4425 0.9605
O ×1 at 0.0573 0.1868 0.0837
O ×1 at 0.6730 0.5713 0.6781
O ×1 at 0.6722 0.1912 0.0626
O ×1 at 0.0460 0.5612 0.7117
O ×1 at 0.0402 0.1854 0.6973
O ×1 at 0.6863 0.5573 0.0657
Volume 295.3 Å³ per formula unit, formation energy -36.35 eV per formula unit

### Rb2LiNb2Te2O12
Space group P1 (No. 1), 19 atoms in the conventional cell
Cell: a = 7.283 Å, b = 7.319 Å, c = 7.353 Å, α = 60.34 °, β = 61.31 °, γ = 60.35 °
Rb ×1 at 0.3410 0.3160 0.4931
Rb ×1 at 0.6841 0.6346 0.5221
Li ×1 at 0.4481 0.6281 0.0131
Nb ×1 at 0.4897 0.0011 0.0242
Nb ×1 at 0.9771 0.0006 0.5100
Te ×1 at 0.9977 0.4962 0.9959
Te ×1 at 0.0089 0.9942 0.9943
O ×1 at 0.9326 0.3097 0.9193
O ×1 at 0.3185 0.9387 0.3135
O ×1 at 0.9468 0.9350 0.2966
O ×1 at 0.3205 0.3154 0.9252
O ×1 at 0.3164 0.9356 0.9245
O ×1 at 0.9403 0.3149 0.3125
O ×1 at 0.0962 0.6758 0.0664
O ×1 at 0.6860 0.0586 0.6862
O ×1 at 0.0652 0.0552 0.6935
O ×1 at 0.6662 0.6719 0.0608
O ×1 at 0.7051 0.0392 0.0714
O ×1 at 0.0597 0.6791 0.6776
Volume 281.3 Å³ per formula unit, formation energy -38.00 eV per formula unit

### Li3SnNb4O12
Space group P1 (No. 1), 20 atoms in the conventional cell
Cell: a = 5.429 Å, b = 5.645 Å, c = 7.657 Å, α = 91.92 °, β = 90.22 °, γ = 91.34 °
Li ×1 at 0.5276 0.9192 0.7789
Li ×1 at 0.0366 0.4067 0.7731
Li ×1 at 0.5334 0.9003 0.2566
Nb ×1 at 0.0186 0.9870 0.9944
Nb ×1 at 0.5128 0.5155 0.5051
Nb ×1 at 0.0053 0.0072 0.4977
Nb ×1 at 0.5136 0.4870 0.9823
Sn ×1 at 0.0218 0.4653 0.2538
O ×1 at 0.2438 0.2780 0.4501
O ×1 at 0.0791 0.0344 0.7445
O ×1 at 0.2996 0.8246 0.0387
O ×1 at 0.2320 0.7780 0.4488
O ×1 at 0.7861 0.7266 0.9465
O ×1 at 0.3900 0.5544 0.7457
O ×1 at 0.5352 0.5305 0.2414
O ×1 at 0.1903 0.3134 0.0182
O ×1 at 0.7731 0.3205 0.5447
O ×1 at 0.6980 0.2246 0.9356
O ×1 at 0.8957 0.0474 0.2401
O ×1 at 0.7073 0.8203 0.5332
Volume 234.5 Å³ per formula unit, formation energy -51.05 eV per formula unit

### Li4Sn3Nb2V3O16
Space group Cm (No. 8), 56 atoms in the conventional cell
Cell: a = 10.629 Å, b = 6.053 Å, c = 9.635 Å, β = 90.92 °
Li ×2 at 0.8244 0.5000 0.8995
Li ×2 at 0.5086 0.5000 0.9871
Li ×2 at 0.5048 0.5000 0.4979
Li ×2 at 0.6702 0.0000 0.4028
Nb ×2 at 0.8225 0.5000 0.4974
Nb ×2 at 0.6487 0.0000 0.9748
V ×2 at 0.6712 0.5000 0.2139
V ×4 at 0.5834 0.2355 0.7153
Sn ×4 at 0.9172 0.7471 0.2132
Sn ×2 at 0.8315 0.0000 0.7146
O ×4 at 0.9146 0.7443 0.5906
O ×2 at 0.9856 0.5000 0.3423
O ×2 at 0.8371 0.5000 0.1009
O ×2 at 0.5013 0.5000 0.3142
O ×2 at 0.9982 0.0000 0.8056
O ×4 at 0.7676 0.7220 0.3470
O ×2 at 0.8379 0.0000 0.0960
O ×2 at 0.6707 0.5000 0.5919
O ×4 at 0.7403 0.2187 0.8489
O ×2 at 0.6740 0.0000 0.6017
O ×4 at 0.5814 0.2470 0.0936
O ×2 at 0.5078 0.0000 0.8505
Volume 309.9 Å³ per formula unit, formation energy -64.56 eV per formula unit

### LiSr2Nb3O10
Space group C2 (No. 5), 32 atoms in the conventional cell
Cell: a = 5.543 Å, b = 5.542 Å, c = 13.951 Å, β = 101.45 °
Sr ×4 at 0.4197 0.9989 0.3394
Li ×2 at 0.5000 0.2463 0.0000
Nb ×2 at 0.5000 0.4998 0.5000
Nb ×4 at 0.1575 0.9970 0.8152
O ×4 at 0.0708 0.9945 0.6417
O ×4 at 0.3919 0.7468 0.7834
O ×4 at 0.2218 0.9965 0.9438
O ×4 at 0.7460 0.2392 0.4996
O ×4 at 0.3934 0.2468 0.7872
Volume 210.0 Å³ per formula unit, formation energy -48.74 eV per formula unit